# Crystal structures (computed, machine-learned potential, ±0.03 eV per atom)

### Mg6FeVO8
Space group P4/mmm (No. 123), 16 atoms in the conventional cell
Cell: a = 4.220 Å, c = 8.460 Å
Mg ×1 at 0.0000 0.0000 0.0000; neighbours 6 O at 2.11 Å
Mg ×1 at 0.0000 0.0000 0.5000; neighbours 6 O at 2.11 Å
Mg ×4 at 0.0000 0.5000 0.7506; neighbours 6 O at 2.11 Å
V ×1 at 0.5000 0.5000 0.5000; neighbours 6 O at 2.11 Å
Fe ×1 at 0.5000 0.5000 0.0000; neighbours 6 O at 2.11 Å
O ×2 at 0.5000 0.5000 0.7495; neighbours 4 Mg at 2.11 Å, 1 V at 2.11 Å, 1 Fe at 2.12 Å
O ×2 at 0.0000 0.0000 0.7501; neighbours 6 Mg at 2.11 Å
O ×2 at 0.0000 0.5000 0.0000; neighbours 2 Fe at 2.11 Å, 4 Mg at 2.11 Å
O ×2 at 0.0000 0.5000 0.5000; neighbours 2 V at 2.11 Å, 4 Mg at 2.11 Å
Volume 150.7 Å³ per formula unit, formation energy -44.22 eV per formula unit
Same arrangement of atoms: SrMg6TiO8, Mg6NiMnO8, CaMg6NbO8, LiMg6MnO8

### Mg6FeVO8
Space group P4/mmm (No. 123), 16 atoms in the conventional cell
Cell: a = 4.216 Å, c = 8.456 Å
Mg ×1 at 0.5000 0.5000 0.5000; neighbours 6 O at 2.07–2.11 Å
Mg ×1 at 0.0000 0.0000 0.5000; neighbours 6 O at 2.09–2.11 Å
Mg ×4 at 0.0000 0.5000 0.7479; neighbours 6 O at 2.10–2.13 Å
V ×1 at 0.0000 0.0000 0.0000; neighbours 6 O at 2.11–2.14 Å
Fe ×1 at 0.5000 0.5000 0.0000; neighbours 6 O at 2.11–2.16 Å
O ×2 at 0.5000 0.5000 0.7445; neighbours 5 Mg at 2.07–2.11 Å, 1 Fe at 2.16 Å
O ×2 at 0.0000 0.0000 0.7468; neighbours 5 Mg at 2.09–2.11 Å, 1 V at 2.14 Å
O ×2 at 0.0000 0.5000 0.0000; neighbours 2 Fe at 2.11 Å, 2 V at 2.11 Å, 2 Mg at 2.13 Å
O ×2 at 0.0000 0.5000 0.5000; neighbours 6 Mg at 2.10 Å
Volume 150.3 Å³ per formula unit, formation energy -44.32 eV per formula unit
Same arrangement of atoms: CaMg6VO8, Mg6CoCuO8, Mg6CrFeO8, KMg6WO8

### Mg14FeVO16
Space group P4/mmm (No. 123), 32 atoms in the conventional cell
Cell: a = 8.414 Å, c = 4.198 Å
Mg ×2 at 0.0000 0.5000 0.0000; neighbours 6 O at 2.06–2.10 Å
Mg ×4 at 0.0000 0.2517 0.5000; neighbours 6 O at 2.09–2.12 Å
Mg ×4 at 0.5000 0.2489 0.5000; neighbours 6 O at 2.09–2.11 Å
Mg ×4 at 0.2494 0.2494 0.0000; neighbours 6 O at 2.10 Å
V ×1 at 0.5000 0.5000 0.0000; neighbours 6 O at 2.10–2.13 Å
Fe ×1 at 0.0000 0.0000 0.0000; neighbours 6 O at 2.10–2.14 Å
O ×4 at 0.2547 0.0000 0.0000; neighbours 5 Mg at 2.06–2.10 Å, 1 Fe at 2.14 Å
O ×4 at 0.2466 0.5000 0.0000; neighbours 5 Mg at 2.07–2.11 Å, 1 V at 2.13 Å
O ×4 at 0.2499 0.2499 0.5000; neighbours 6 Mg at 2.10 Å
O ×1 at 0.0000 0.0000 0.5000; neighbours 2 Fe at 2.10 Å, 4 Mg at 2.12 Å
O ×2 at 0.0000 0.5000 0.5000; neighbours 6 Mg at 2.09 Å
O ×1 at 0.5000 0.5000 0.5000; neighbours 2 V at 2.10 Å, 4 Mg at 2.11 Å
Volume 297.1 Å³ per formula unit, formation energy -94.33 eV per formula unit
Same arrangement of atoms: SrMg14VO16, KMg14GaO16, Mg14ZnCoO16, KMg14LaO16

### Mg3Fe4W6O24
Space group P1 (No. 1), 37 atoms in the conventional cell
Cell: a = 7.381 Å, b = 7.858 Å, c = 9.074 Å, α = 103.96 °, β = 104.09 °, γ = 101.53 °
Mg ×1 at 0.9671 0.4833 0.4641; neighbours 5 O at 1.99–2.30 Å
Mg ×1 at 0.2520 0.3054 0.7184; neighbours 6 O at 1.99–2.34 Å
Mg ×1 at 0.7436 0.6978 0.2738; neighbours 6 O at 1.98–2.15 Å
Fe ×1 at 0.3955 0.9450 0.6209; neighbours 6 O at 1.99–2.35 Å
Fe ×1 at 0.5998 0.0498 0.3829; neighbours 6 O at 1.98–2.34 Å
Fe ×1 at 0.0692 0.2037 0.9965; neighbours 6 O at 1.97–2.28 Å
Fe ×1 at 0.9353 0.7973 0.0021; neighbours 6 O at 1.97–2.26 Å
W ×1 at 0.7611 0.3148 0.7260; neighbours 6 O at 1.74–2.26 Å
W ×1 at 0.2363 0.6844 0.2736; neighbours 6 O at 1.74–2.24 Å
W ×1 at 0.9084 0.9359 0.6352; neighbours 6 O at 1.83–2.27 Å
W ×1 at 0.4177 0.7739 0.9538; neighbours 5 O at 1.75–2.36 Å
W ×1 at 0.0890 0.0630 0.3633; neighbours 6 O at 1.84–2.24 Å
W ×1 at 0.5949 0.2314 0.0555; neighbours 5 O at 1.78–2.37 Å
O ×1 at 0.8646 0.6997 0.5137; neighbours 1 W at 1.83 Å, 2 Mg at 1.99–2.14 Å
O ×1 at 0.1221 0.3003 0.4800; neighbours 1 W at 1.84 Å, 2 Mg at 2.02–2.13 Å
O ×1 at 0.3018 0.5748 0.7923; neighbours 1 W at 1.75 Å, 1 Mg at 1.99 Å
O ×1 at 0.7322 0.4260 0.2255; neighbours 1 W at 1.80 Å, 2 Mg at 2.05–2.30 Å
O ×1 at 0.7640 0.3243 0.5288; neighbours 1 W at 1.81 Å, 1 Mg at 2.05 Å, 1 Fe at 2.16 Å
O ×1 at 0.2202 0.6683 0.4658; neighbours 1 W at 1.81 Å, 1 Mg at 2.12 Å, 1 Fe at 2.21 Å
O ×1 at 0.6724 0.0083 0.6219; neighbours 2 W at 1.92–2.26 Å, 2 Fe at 2.00–2.22 Å
O ×1 at 0.3257 0.9885 0.3814; neighbours 2 W at 1.93–2.24 Å, 2 Fe at 1.98–2.23 Å
O ×1 at 0.6430 0.7339 0.0432; neighbours 1 W at 1.79 Å, 1 Mg at 2.15 Å, 1 Fe at 2.26 Å
O ×1 at 0.3738 0.2791 0.9726; neighbours 1 W at 1.78 Å, 1 Fe at 2.28 Å, 1 Mg at 2.34 Å
O ×1 at 0.4939 0.7308 0.3017; neighbours 1 W at 1.80 Å, 1 Mg at 1.98 Å, 1 Fe at 2.34 Å
O ×1 at 0.5044 0.2656 0.7013; neighbours 1 W at 1.80 Å, 1 Mg at 1.99 Å, 1 Fe at 2.35 Å
O ×1 at 0.1540 0.0242 0.6048; neighbours 2 W at 1.92–2.23 Å, 1 Fe at 1.99 Å, 1 Mg at 2.09 Å
O ×1 at 0.0430 0.0835 0.1601; neighbours 1 W at 1.84 Å, 2 Fe at 1.97–2.22 Å
O ×1 at 0.9641 0.9196 0.8403; neighbours 1 W at 1.85 Å, 2 Fe at 1.97–2.20 Å
O ×1 at 0.5634 0.0587 0.1539; neighbours 2 W at 1.80–2.36 Å, 1 Fe at 2.05 Å
O ×1 at 0.4441 0.9470 0.8537; neighbours 2 W at 1.81–2.37 Å, 1 Fe at 2.05 Å
O ×1 at 0.1441 0.4574 0.1548; neighbours 1 W at 1.74 Å, 1 Fe at 2.03 Å
O ×1 at 0.8511 0.5428 0.8416; neighbours 1 W at 1.74 Å, 1 Fe at 2.04 Å
O ×1 at 0.0003 0.2375 0.7726; neighbours 2 W at 1.96–2.27 Å, 1 Mg at 2.04 Å, 1 Fe at 2.07 Å
O ×1 at 0.0002 0.7653 0.2270; neighbours 2 W at 1.96–2.24 Å, 1 Mg at 2.04 Å, 1 Fe at 2.07 Å
O ×1 at 0.2403 0.7734 0.0613; neighbours 2 W at 1.81–2.21 Å, 1 Fe at 2.24 Å
O ×1 at 0.7638 0.2292 0.9408; neighbours 2 W at 1.81–2.21 Å, 1 Fe at 2.25 Å
O ×1 at 0.8435 0.9760 0.3949; neighbours 2 W at 1.92–2.23 Å, 1 Fe at 1.98 Å, 1 Mg at 2.08 Å
Volume 476.3 Å³ per formula unit, formation energy -79.94 eV per formula unit

### MgFe2W2O8
Space group P1 (No. 1), 13 atoms in the conventional cell
Cell: a = 4.961 Å, b = 5.164 Å, c = 5.913 Å, α = 80.86 °, β = 88.97 °, γ = 84.60 °
Mg ×1 at 0.7748 0.0343 0.5912; neighbours 6 O at 1.99–2.13 Å
Fe ×1 at 0.8093 0.5285 0.7212; neighbours 5 O at 2.00–2.14 Å
Fe ×1 at 0.2022 0.4580 0.3169; neighbours 5 O at 2.01–2.24 Å
W ×1 at 0.7076 0.9787 0.1320; neighbours 6 O at 1.79–2.14 Å, 1 W at 2.61 Å
W ×1 at 0.2780 0.0082 0.8777; neighbours 6 O at 1.81–2.08 Å, 1 W at 2.61 Å
O ×1 at 0.4516 0.7981 0.6930; neighbours 1 W at 1.81 Å, 1 Mg at 2.13 Å, 1 Fe at 2.14 Å
O ×1 at 0.0794 0.2527 0.6127; neighbours 1 Mg at 1.99 Å, 2 Fe at 2.01–2.03 Å, 1 W at 2.05 Å
O ×1 at 0.5698 0.2088 0.3106; neighbours 1 W at 1.79 Å, 1 Mg at 2.00 Å, 1 Fe at 2.13 Å
O ×1 at 0.8892 0.7480 0.3925; neighbours 1 W at 1.97 Å, 1 Mg at 2.06 Å, 2 Fe at 2.14 Å
O ×1 at 0.4193 0.7437 0.1515; neighbours 2 W at 1.95–2.03 Å, 1 Fe at 2.02 Å
O ×1 at 0.0583 0.1937 0.0883; neighbours 2 W at 1.95–2.14 Å, 1 Fe at 2.24 Å
O ×1 at 0.5790 0.2382 0.8417; neighbours 2 W at 1.98–2.07 Å, 1 Fe at 2.00 Å, 1 Mg at 2.12 Å
O ×1 at 0.9315 0.8091 0.8957; neighbours 2 W at 2.03–2.08 Å, 1 Fe at 2.05 Å, 1 Mg at 2.10 Å
Volume 148.9 Å³ per formula unit, formation energy -25.85 eV per formula unit

### MgZn2FeWO6
Space group P1 (No. 1), 11 atoms in the conventional cell
Cell: a = 5.157 Å, b = 5.217 Å, c = 5.678 Å, α = 91.50 °, β = 113.29 °, γ = 119.22 °
Mg ×1 at 0.2838 0.6310 0.9428; neighbours 6 O at 2.02–2.20 Å
Zn ×1 at 0.6238 0.8009 0.4538; neighbours 6 O at 2.03–2.17 Å
Zn ×1 at 0.4568 0.2198 0.6798; neighbours 3 O at 1.91 Å
Fe ×1 at 0.9036 0.4397 0.3843; neighbours 5 O at 1.95–2.43 Å
W ×1 at 0.9973 0.9881 0.0030; neighbours 6 O at 1.96–2.19 Å
O ×1 at 0.1026 0.2117 0.7228; neighbours 2 Zn at 1.92–2.17 Å, 1 Mg at 2.04 Å, 1 W at 2.09 Å, 1 Fe at 2.43 Å
O ×1 at 0.7683 0.7253 0.1882; neighbours 1 W at 1.96 Å, 1 Zn at 2.03 Å, 1 Fe at 2.11 Å, 1 Mg at 2.11 Å
O ×1 at 0.1566 0.4044 0.2197; neighbours 1 Fe at 1.95 Å, 1 W at 2.06 Å, 1 Zn at 2.08 Å, 1 Mg at 2.11 Å
O ×1 at 0.4338 0.0395 0.2169; neighbours 1 W at 1.96 Å, 1 Fe at 2.07 Å, 1 Zn at 2.13 Å, 1 Mg at 2.20 Å
O ×1 at 0.5097 0.8851 0.7397; neighbours 2 Zn at 1.91–2.04 Å, 1 Mg at 2.02 Å, 1 W at 2.12 Å
O ×1 at 0.8427 0.5932 0.7111; neighbours 2 Zn at 1.92–2.13 Å, 1 Mg at 2.03 Å, 1 W at 2.19 Å, 1 Fe at 2.19 Å
Volume 117.8 Å³ per formula unit, formation energy -20.29 eV per formula unit

### Mg30YFeO32
Space group P4/mmm (No. 123), 64 atoms in the conventional cell
Cell: a = 8.446 Å, c = 8.454 Å
Y ×1 at 0.5000 0.5000 0.0000; neighbours 6 O at 2.14–2.20 Å
Mg ×2 at 0.5000 0.0000 0.0000; neighbours 6 O at 2.03–2.13 Å
Mg ×2 at 0.5000 0.0000 0.5000; neighbours 6 O at 1.98–2.13 Å
Mg ×1 at 0.0000 0.0000 0.0000; neighbours 6 O at 2.10 Å
Mg ×1 at 0.0000 0.0000 0.5000; neighbours 6 O at 2.09–2.12 Å
Mg ×8 at 0.5000 0.7547 0.2590; neighbours 6 O at 2.04–2.19 Å
Mg ×8 at 0.0000 0.7504 0.2519; neighbours 6 O at 2.10–2.13 Å
Mg ×4 at 0.7560 0.7560 0.0000; neighbours 6 O at 2.06–2.16 Å
Mg ×4 at 0.7487 0.7487 0.5000; neighbours 6 O at 2.11–2.12 Å
Fe ×1 at 0.5000 0.5000 0.5000; neighbours 6 O at 2.09–2.24 Å
O ×4 at 0.7600 0.5000 0.0000; neighbours 5 Mg at 2.03–2.19 Å, 1 Y at 2.20 Å
O ×4 at 0.7652 0.5000 0.5000; neighbours 5 Mg at 1.98–2.11 Å, 1 Fe at 2.24 Å
O ×4 at 0.7519 0.0000 0.0000; neighbours 6 Mg at 2.06–2.13 Å
O ×4 at 0.7523 0.0000 0.5000; neighbours 6 Mg at 2.09–2.13 Å
O ×8 at 0.7495 0.7495 0.2493; neighbours 6 Mg at 2.11 Å
O ×2 at 0.5000 0.5000 0.2530; neighbours 1 Fe at 2.09 Å, 1 Y at 2.14 Å, 4 Mg at 2.15 Å
O ×4 at 0.5000 0.0000 0.2488; neighbours 6 Mg at 2.07–2.12 Å
O ×2 at 0.0000 0.0000 0.2492; neighbours 6 Mg at 2.11 Å
Volume 603.1 Å³ per formula unit, formation energy -194.64 eV per formula unit
Same arrangement of atoms: KMg30TiO32, Mg30SnNbO32, SrMg30NiO32, NaMg30TiO32

### MgY2Fe2O6
Space group R3m (No. 160), 33 atoms in the conventional cell
Cell: a = 3.464 Å, c = 42.793 Å
Y ×3 at 0.6667 0.3333 0.0518; neighbours 7 O at 2.24–3.00 Å
Y ×3 at 0.6667 0.3333 0.1885; neighbours 7 O at 2.20–2.84 Å
Mg ×3 at 0.0000 0.0000 0.9802; neighbours 4 O at 1.93–2.07 Å
Fe ×3 at 0.3333 0.6667 0.1207; neighbours 5 O at 1.95–2.00 Å
Fe ×3 at 0.3333 0.6667 0.9247; neighbours 2 O at 1.82–1.85 Å
O ×3 at 0.0000 0.0000 0.0254; neighbours 1 Mg at 1.93 Å, 3 Y at 2.30 Å
O ×3 at 0.3333 0.6667 0.1670; neighbours 1 Fe at 1.98 Å, 3 Y at 2.20 Å
O ×3 at 0.3333 0.6667 0.0752; neighbours 1 Fe at 1.95 Å, 3 Y at 2.24 Å
O ×3 at 0.3333 0.6667 0.8821; neighbours 1 Fe at 1.82 Å, 3 Y at 2.31 Å
O ×3 at 0.3333 0.6667 0.9680; neighbours 1 Fe at 1.85 Å, 3 Mg at 2.07 Å
O ×3 at 0.6667 0.3333 0.1220; neighbours 3 Fe at 2.00 Å, 2 Y at 2.84–3.00 Å
Volume 148.2 Å³ per formula unit, formation energy -30.82 eV per formula unit